Crystal structure (calculated, from a machine-learned potential, ±1.2 kcal/mol per atom)

### ErTmZn2
Space group Fm-3m (No. 225), 16 atoms in the conventional cell
Cell: a = 7.004 Å
Er ×4 at 0.0000 0.0000 0.5000; neighbours 8 Zn at 3.03 Å, 6 Tm at 3.50 Å
Tm ×4 at 0.0000 0.0000 0.0000; neighbours 8 Zn at 3.03 Å, 6 Er at 3.50 Å
Zn ×8 at 0.2500 0.7500 0.7500; neighbours 4 Er at 3.03 Å, 4 Tm at 3.03 Å
Volume 85.9 Å³ per formula unit, formation energy -34 kcal/mol